Crystal structure (computed, from a machine-learned potential, ±0.07 eV per atom)

### Nd3Pa
Space group I4/mmm (No. 139), 8 atoms in the conventional cell
Cell: a = 4.919 Å, c = 9.904 Å
Nd ×4 at 0.0000 0.5000 0.2500
Nd ×2 at 0.0000 0.0000 0.5000
Pa ×2 at 0.5000 0.5000 0.5000
Volume 119.8 Å³ per formula unit, formation energy 0.69 eV per formula unit

---

Crystal structures (±1.5 kcal/mol per atom)

Nd3Pa
Space group P6_3/mmc (No. 194), 8 atoms in the conventional cell
Cell: a = 7.021 Å, c = 5.725 Å
Nd ×6 at 0.1704 0.3408 0.2500; neighbours 12 Nd at 3.43–4.93 Å, 4 Pa at 3.48–3.51 Å
Pa ×2 at 0.3333 0.6667 0.7500; neighbours 12 Nd at 3.48–3.51 Å, 6 Pa at 4.96 Å
Volume 122.2 Å³ per formula unit, formation energy 19 kcal/mol

---

NdPa3
Space group Pm-3m (No. 221), 4 atoms in the conventional cell
Cell: a = 4.710 Å
Nd ×1 at 0.5000 0.5000 0.5000; neighbours 12 Pa at 3.33 Å, 6 Nd at 4.71 Å
Pa ×3 at 0.5000 0.0000 0.0000; neighbours 14 Pa at 3.33–4.71 Å, 4 Nd at 3.33 Å
Volume 104.5 Å³ per formula unit, formation energy 12 kcal/mol

---

NdPb3
Space group Pm-3m (No. 221), 4 atoms in the conventional cell
Cell: a = 4.810 Å
Nd ×1 at 0.5000 0.5000 0.5000; neighbours 12 Pb at 3.40 Å, 6 Nd at 4.81 Å
Pb ×3 at 0.5000 0.0000 0.0000; neighbours 4 Nd at 3.40 Å, 8 Pb at 3.40 Å
Volume 111.3 Å³ per formula unit, formation energy -50 kcal/mol

---

Nd5Pb3
Space group P6_3/mcm (No. 193), 16 atoms in the conventional cell
Cell: a = 9.253 Å, c = 6.673 Å
Nd ×4 at 0.6667 0.3333 0.5000; neighbours 6 Pb at 3.30 Å, 8 Nd at 3.34–3.94 Å
Nd ×6 at 0.7563 0.7563 0.2500; neighbours 5 Pb at 3.18–3.61 Å, 10 Nd at 3.91–4.03 Å
Pb ×6 at 0.3924 0.3924 0.2500; neighbours 9 Nd at 3.18–3.61 Å
Volume 247.4 Å³ per formula unit, formation energy -139 kcal/mol